Relaxed crystal structure (computed, ±0.03 eV per atom)

### MgCu2Te2O8
Space group P2_1/c (No. 14), 52 atoms in the conventional cell
Cell: a = 6.281 Å, b = 8.800 Å, c = 11.690 Å, β = 96.31 °
Mg ×4 at 0.3798 0.8597 0.5389; neighbours 6 O at 2.01–2.24 Å
Cu ×4 at 0.6955 0.8431 0.3517; neighbours 5 O at 1.91–2.23 Å
Cu ×4 at 0.1354 0.9300 0.0884; neighbours 5 O at 1.91–2.34 Å
Te ×4 at 0.4271 0.5735 0.3726; neighbours 6 O at 1.85–2.24 Å
Te ×4 at 0.9016 0.8994 0.6557; neighbours 3 O at 1.84–1.89 Å
O ×4 at 0.3976 0.7159 0.8692; neighbours 1 Te at 1.86 Å, 1 Cu at 1.97 Å, 1 Mg at 2.11 Å
O ×4 at 0.8530 0.0244 0.1079; neighbours 1 Te at 1.85 Å, 2 Cu at 1.99–2.34 Å
O ×4 at 0.3107 0.4298 0.9695; neighbours 1 Te at 1.89 Å, 2 Mg at 2.05 Å, 1 Cu at 2.23 Å
O ×4 at 0.4512 0.8818 0.0621; neighbours 2 Te at 1.97–2.24 Å, 1 Cu at 2.08 Å, 1 Mg at 2.18 Å
O ×4 at 0.0160 0.0916 0.6544; neighbours 1 Te at 1.84 Å, 1 Cu at 1.91 Å
O ×4 at 0.2717 0.1224 0.1166; neighbours 2 Cu at 1.91–1.98 Å, 1 Te at 1.93 Å
O ×4 at 0.5839 0.4643 0.7849; neighbours 1 Te at 1.87 Å, 1 Cu at 1.96 Å, 1 Mg at 2.24 Å
O ×4 at 0.0947 0.7152 0.0780; neighbours 1 Te at 1.89 Å, 1 Cu at 1.91 Å, 1 Mg at 2.01 Å
Volume 160.6 Å³ per formula unit, formation energy -16.75 eV per formula unit